Crystal structures of RbSr3 (computed, from a machine-learned potential, ±0.6 kcal/mol)

1) Fm-3m, 239.1 Å³ per formula unit, relative energy 0.5 kcal/mol; a = 9.852 Å
   Rb (0.500, 0.000, 0.500): 14 Sr at 4.27–4.93 Å
   Sr (0.250, 0.750, 0.750): 4 Rb at 4.27 Å, 4 Sr at 4.27 Å
   Sr (0.000, 0.500, 0.000): 8 Sr at 4.27 Å, 6 Rb at 4.93 Å
2) Pm-3m, 241.1 Å³ per formula unit, relative energy 0.4 kcal/mol; a = 6.224 Å
   Rb (0.500, 0.500, 0.500): 12 Sr at 4.40 Å
   Sr (0.500, 0.000, 0.000): 4 Rb at 4.40 Å, 8 Sr at 4.40 Å
3) I4/mmm, 239.2 Å³ per formula unit, relative energy 0.0 kcal/mol; a = 6.193 Å, c = 12.473 Å
   Rb (0.500, 0.500, 0.500): 12 Sr at 4.38–4.39 Å
   Sr (0.500, 0.000, 0.750): 8 Sr at 4.38–4.39 Å, 4 Rb at 4.39 Å
   Sr (0.500, 0.500, 0.000): 4 Rb at 4.38 Å, 8 Sr at 4.39 Å